Crystal structure (computed, from a machine-learned potential, ±0.03 eV per atom)

### K2CuCl4
Space group P-1 (No. 2), 28 atoms in the conventional cell
Cell: a = 7.724 Å, b = 8.510 Å, c = 11.628 Å, α = 90.13 °, β = 97.03 °, γ = 90.01 °
K ×2 at 0.2954 0.9579 0.7908; neighbours 7 Cl at 3.02–3.47 Å
K ×2 at 0.7964 0.5422 0.2916; neighbours 7 Cl at 3.02–3.47 Å
K ×2 at 0.2610 0.3711 0.0840; neighbours 8 Cl at 3.11–3.71 Å
K ×2 at 0.7616 0.1292 0.5846; neighbours 8 Cl at 3.11–3.68 Å
Cu ×2 at 0.2749 0.2977 0.4125; neighbours 4 Cl at 2.24–2.26 Å
Cu ×2 at 0.7736 0.2019 0.9122; neighbours 4 Cl at 2.24–2.26 Å
Cl ×2 at 0.0023 0.1977 0.3921; neighbours 1 Cu at 2.26 Å, 4 K at 3.14–3.47 Å
Cl ×2 at 0.0432 0.2033 0.8581; neighbours 1 Cu at 2.25 Å, 4 K at 3.02–3.68 Å
Cl ×2 at 0.4549 0.7030 0.6404; neighbours 1 Cu at 2.25 Å, 4 K at 3.02–3.71 Å
Cl ×2 at 0.4986 0.6976 0.1085; neighbours 1 Cu at 2.26 Å, 4 K at 3.13–3.47 Å
Cl ×2 at 0.1984 0.5265 0.3267; neighbours 1 Cu at 2.24 Å, 3 K at 3.08–3.20 Å
Cl ×2 at 0.6973 0.9723 0.8268; neighbours 1 Cu at 2.24 Å, 3 K at 3.08–3.21 Å
Cl ×2 at 0.1467 0.6683 0.9197; neighbours 1 Cu at 2.26 Å, 4 K at 3.11–3.23 Å
Cl ×2 at 0.6461 0.8321 0.4197; neighbours 1 Cu at 2.26 Å, 4 K at 3.11–3.23 Å
Volume 189.6 Å³ per formula unit, formation energy -11.25 eV per formula unit